Crystal structures (computed, ±0.03 eV/atom)

### CaTiGeO5
Space group Cc (No. 9), 32 atoms in the conventional cell
Cell: a = 6.638 Å, b = 8.861 Å, c = 7.154 Å, β = 113.93 °
Ca ×4 at 0.0010 0.8287 0.7496; neighbours 7 O at 2.30–2.61 Å
Ti ×4 at 0.9994 0.5050 0.9852; neighbours 6 O at 1.75–2.03 Å
Ge ×4 at 0.0001 0.8170 0.2520; neighbours 4 O at 1.74 Å
O ×4 at 0.9979 0.4312 0.2529; neighbours 2 Ti at 1.75–2.03 Å, 1 Ca at 2.30 Å
O ×4 at 0.6903 0.4405 0.4250; neighbours 1 Ge at 1.75 Å, 1 Ti at 1.98 Å, 1 Ca at 2.46 Å
O ×4 at 0.3100 0.4416 0.0825; neighbours 1 Ge at 1.74 Å, 1 Ti at 1.97 Å, 1 Ca at 2.44 Å
O ×4 at 0.8936 0.2934 0.8930; neighbours 1 Ge at 1.75 Å, 1 Ti at 2.02 Å, 2 Ca at 2.40–2.59 Å
O ×4 at 0.1075 0.2911 0.6098; neighbours 1 Ge at 1.75 Å, 1 Ti at 2.01 Å, 2 Ca at 2.41–2.61 Å
Volume 96.1 Å³ per formula unit, formation energy -2.940 eV/atom

### Ca3Tm2Ge3O12
Space group Ia-3d (No. 230), 160 atoms in the conventional cell
Cell: a = 12.721 Å
Ca ×24 at 0.1250 0.0000 0.2500; neighbours 8 O at 2.45–2.55 Å
Tm ×16 at 0.0000 0.0000 0.0000; neighbours 6 O at 2.20 Å
Ge ×24 at 0.3750 0.0000 0.2500; neighbours 4 O at 1.76 Å
O ×96 at 0.5901 0.6941 0.7860; neighbours 1 Ge at 1.76 Å, 1 Tm at 2.20 Å, 2 Ca at 2.45–2.55 Å
Volume 257.3 Å³ per formula unit, formation energy -3.063 eV/atom
Same arrangement of atoms: Al2W3Si3O12, Na3Li3Co2F12, Ca3Fe2Ge3O12, Y3Sc3Ga2O12

### CaTm2Ge4O12
Space group Cmme (No. 67), 76 atoms in the conventional cell
Cell: a = 14.046 Å, b = 14.059 Å, c = 5.024 Å
Ca ×4 at 0.5000 0.0000 0.0000; neighbours 6 O at 2.26–2.56 Å
Tm ×4 at 0.7500 0.7500 0.0000; neighbours 6 O at 2.17–2.40 Å
Tm ×4 at 0.7500 0.0000 0.0000; neighbours 8 O at 2.29–2.38 Å
Ge ×16 at 0.3850 0.6353 0.4955; neighbours 4 O at 1.71–1.81 Å
O ×16 at 0.6236 0.0534 0.7537; neighbours 1 Ge at 1.71 Å, 1 Ca at 2.26 Å, 1 Tm at 2.29 Å
O ×16 at 0.1934 0.1348 0.7595; neighbours 1 Ge at 1.72 Å, 2 Tm at 2.17–2.38 Å
O ×8 at 0.5000 0.6307 0.6451; neighbours 2 Ge at 1.78 Å, 1 Ca at 2.56 Å
O ×8 at 0.6274 0.2500 0.6660; neighbours 2 Ge at 1.81 Å, 1 Tm at 2.40 Å
Volume 248.0 Å³ per formula unit, formation energy -2.751 eV/atom

### CaVGe2O6
Space group C2/c (No. 15), 40 atoms in the conventional cell
Cell: a = 10.204 Å, b = 8.991 Å, c = 5.394 Å, β = 104.16 °
Ca ×4 at 0.0000 0.3039 0.7500; neighbours 8 O at 2.34–2.73 Å
V ×4 at 0.0000 0.0855 0.2500; neighbours 6 O at 2.11–2.15 Å
Ge ×8 at 0.2128 0.5986 0.7724; neighbours 4 O at 1.71–1.80 Å
O ×8 at 0.1414 0.4671 0.5232; neighbours 2 Ge at 1.79–1.80 Å, 2 Ca at 2.57–2.73 Å
O ×8 at 0.1350 0.2396 0.1525; neighbours 1 Ge at 1.71 Å, 1 V at 2.11 Å, 1 Ca at 2.34 Å
O ×8 at 0.3866 0.5939 0.8609; neighbours 1 Ge at 1.72 Å, 2 V at 2.14–2.15 Å, 1 Ca at 2.37 Å
Volume 120.0 Å³ per formula unit, formation energy -2.401 eV/atom

### Ca3W2Ge3O12
Space group Ia-3d (No. 230), 160 atoms in the conventional cell
Cell: a = 12.494 Å
Ca ×24 at 0.6250 0.0000 0.2500; neighbours 8 O at 2.42–2.51 Å
Ge ×24 at 0.7500 0.1250 0.0000; neighbours 4 O at 1.76 Å
W ×16 at 0.7500 0.7500 0.7500; neighbours 6 O at 2.11 Å
O ×96 at 0.5938 0.1953 0.2146; neighbours 1 Ge at 1.76 Å, 1 W at 2.11 Å, 2 Ca at 2.42–2.51 Å
Volume 243.8 Å³ per formula unit, formation energy -2.330 eV/atom
Same arrangement of atoms: Mg3Sc2Ge3O12, Mg3Y2Si3O12, Sr3Al2Ge3O12, Eu3Sc2Al3O12

### CaWGe2O6
Space group P-1 (No. 2), 20 atoms in the conventional cell
Cell: a = 5.323 Å, b = 7.475 Å, c = 8.435 Å, α = 116.24 °, β = 90.07 °, γ = 91.63 °
Ca ×2 at 0.2529 0.6505 0.6601; neighbours 8 O at 2.37–2.64 Å
Ge ×2 at 0.2814 0.1598 0.5144; neighbours 3 O at 1.87–1.92 Å
Ge ×2 at 0.2049 0.6638 0.2683; neighbours 3 O at 1.87–2.06 Å
W ×2 at 0.2519 0.1276 0.0725; neighbours 6 O at 1.78–2.30 Å
O ×2 at 0.5234 0.3772 0.6127; neighbours 2 Ge at 1.87–1.92 Å, 2 Ca at 2.42–2.52 Å
O ×2 at 0.9794 0.6622 0.4426; neighbours 2 Ge at 1.87–1.90 Å, 2 Ca at 2.37–2.41 Å
O ×2 at 0.8881 0.6367 0.8621; neighbours 1 W at 1.78 Å, 1 Ge at 2.06 Å, 1 Ca at 2.61 Å
O ×2 at 0.6427 0.8419 0.7064; neighbours 1 W at 1.86 Å, 1 Ge at 1.90 Å, 1 Ca at 2.42 Å
O ×2 at 0.0885 0.9747 0.8563; neighbours 2 W at 1.87–2.14 Å, 1 Ca at 2.44 Å
O ×2 at 0.4381 0.8251 0.9861; neighbours 2 W at 1.79–2.30 Å, 1 Ca at 2.64 Å
Volume 150.5 Å³ per formula unit, formation energy -2.162 eV/atom


Crystal structures (±0.05 eV per atom)

### CaY2GeO6
Space group R-3 (No. 148), 30 atoms in the conventional cell
Cell: a = 5.668 Å, c = 13.371 Å
Ca ×3 at 0.6667 0.3333 0.3333
Y ×6 at 0.3333 0.6667 0.9424
Ge ×3 at 0.3333 0.6667 0.1667
O ×18 at 0.0511 0.6398 0.2508
Volume 124.0 Å³ per formula unit, formation energy -32.14 eV per formula unit

### CaY2Ge4O12
Space group Cmme (No. 67), 76 atoms in the conventional cell
Cell: a = 14.105 Å, b = 14.126 Å, c = 5.045 Å
Ca ×4 at 0.0000 0.0000 0.5000
Y ×4 at 0.2500 0.7500 0.5000
Y ×4 at 0.2500 0.0000 0.5000
Ge ×16 at 0.8858 0.6356 0.9961
O ×16 at 0.1225 0.0546 0.2535
O ×16 at 0.6928 0.1345 0.2576
O ×8 at 0.0000 0.6306 0.1468
O ×8 at 0.1264 0.2500 0.1630
Volume 251.3 Å³ per formula unit, formation energy -52.48 eV per formula unit

### CaZnGe4O12
Space group C2 (No. 5), 36 atoms in the conventional cell
Cell: a = 7.954 Å, b = 6.436 Å, c = 8.417 Å, β = 92.15 °
Ca ×2 at 0.5000 0.9367 0.0000
Zn ×2 at 0.5000 0.5811 0.5000
Ge ×4 at 0.7311 0.2479 0.7298
Ge ×4 at 0.6912 0.2569 0.3204
O ×4 at 0.3089 0.0186 0.7720
O ×4 at 0.6982 0.9641 0.7600
O ×4 at 0.5184 0.3367 0.6605
O ×4 at 0.4630 0.6989 0.7709
O ×4 at 0.2848 0.7202 0.5124
O ×4 at 0.6833 0.2433 0.9453
Volume 215.3 Å³ per formula unit, formation energy -28.22 eV per formula unit

### Ca3ZnGe5O14
Space group P321 (No. 150), 23 atoms in the conventional cell
Cell: a = 7.980 Å, c = 5.053 Å
Ca ×3 at 0.4144 0.0000 0.0000
Zn ×1 at 0.0000 0.0000 0.0000
Ge ×3 at 0.2403 0.2403 0.5000
Ge ×2 at 0.3333 0.6667 0.5233
O ×6 at 0.0841 0.2319 0.2590
O ×6 at 0.4635 0.3205 0.3163
O ×2 at 0.3333 0.6667 0.1865
Volume 278.7 Å³ per formula unit, formation energy -55.72 eV per formula unit
Same arrangement of atoms: La3Ga5SnO14

### Ca2ZnGe2O7
Space group P-42_1m (No. 113), 24 atoms in the conventional cell
Cell: a = 7.943 Å, c = 5.141 Å
Ca ×4 at 0.3340 0.8340 0.0076
Zn ×2 at 0.5000 0.5000 0.5000
Ge ×4 at 0.1446 0.6446 0.4422
O ×8 at 0.6741 0.4143 0.2750
O ×4 at 0.8606 0.3606 0.7756
O ×2 at 0.5000 0.0000 0.7014
Volume 162.2 Å³ per formula unit, formation energy -30.13 eV per formula unit
Same arrangement of atoms: Sr2MnSi2O7, Sr2MgGe2O7, Ca2BeSi2O7, Be2Dy2SiO7

### Ca3Ge2P4
Space group P2_1/c (No. 14), 36 atoms in the conventional cell
Cell: a = 7.087 Å, b = 17.396 Å, c = 7.016 Å, β = 111.75 °
Ca ×4 at 0.2144 0.6832 0.0120
Ca ×4 at 0.2580 0.9393 0.0123
Ca ×4 at 0.7377 0.5596 0.9946
Ge ×4 at 0.2097 0.1261 0.0296
Ge ×4 at 0.6811 0.7578 0.0842
P ×4 at 0.4983 0.5666 0.2535
P ×4 at 0.0355 0.3147 0.7231
P ×4 at 0.4889 0.6969 0.7724
P ×4 at 0.9963 0.9411 0.2511
Volume 200.9 Å³ per formula unit, formation energy -8.10 eV per formula unit

### CaPd2Ge2
Space group I4/mmm (No. 139), 10 atoms in the conventional cell
Cell: a = 4.277 Å, c = 10.051 Å
Ca ×2 at 0.0000 0.0000 0.0000
Ge ×4 at 0.5000 0.5000 0.8761
Pd ×4 at 0.5000 0.0000 0.7500
Volume 91.9 Å³ per formula unit, formation energy -3.62 eV per formula unit
Same arrangement of atoms: CaRu2As2

### Ca2GeS4
Space group Pnma (No. 62), 28 atoms in the conventional cell
Cell: a = 13.628 Å, b = 8.158 Å, c = 6.288 Å
Ca ×4 at 0.5000 0.0000 0.0000
Ca ×4 at 0.2735 0.7500 0.4837
Ge ×4 at 0.0933 0.7500 0.9087
S ×4 at 0.9428 0.7500 0.7716
S ×4 at 0.0930 0.7500 0.2565
S ×8 at 0.1685 0.9630 0.7606
Volume 174.8 Å³ per formula unit, formation energy -11.39 eV per formula unit